Relaxed crystal structure (computed, ±0.7 kcal/mol per atom)

La7SmTi3V5O20
Space group P1 (No. 1), 144 atoms in the conventional cell
Cell: a = 10.749 Å, b = 10.884 Å, c = 17.515 Å, α = 108.10 °, β = 107.34 °, γ = 90.11 °
La: neighbours 10 O at 2.40–3.39 Å
Sm: neighbours 9 O at 2.37–3.29 Å
Ti: neighbours 6 O at 1.90–2.00 Å
V: neighbours 4 to 6 O at 1.95–2.07 Å
O: neighbours 0 to 2 V at 1.95–2.07 Å, 2 to 4 La at 2.40–3.39 Å, 0 to 2 Ti at 1.90–2.00 Å, 0 to 2 Sm at 2.37–3.29 Å
Volume 462.3 Å³ per formula unit, formation energy -2544 kcal/mol

* * *

Relaxed crystal structure (±3 kJ/mol per atom)

### SnPSe3
Space group P2_1/c (No. 14), 20 atoms in the conventional cell
Cell: a = 6.753 Å, b = 7.481 Å, c = 12.484 Å, β = 117.97 °
Sn ×4 at 0.1689 0.0333 0.1831; neighbours 5 Se at 2.67–3.26 Å
P ×4 at 0.0564 0.5797 0.0837; neighbours 1 P at 2.21 Å, 2 Se at 2.26–2.28 Å
Se ×4 at 0.4673 0.2578 0.6596; neighbours 1 Se at 2.37 Å, 2 Sn at 2.67–3.18 Å
Se ×4 at 0.8004 0.1938 0.9815; neighbours 1 P at 2.28 Å, 2 Sn at 2.75–2.84 Å
Se ×4 at 0.2795 0.1895 0.4495; neighbours 1 P at 2.26 Å, 1 Se at 2.37 Å, 1 Sn at 3.26 Å
Volume 139.3 Å³ per formula unit, formation energy -79 kJ/mol